## Mixtures of solids and their lowest-energy products at 0 K (calculated)

Ge3N4 + 4 Sc ⟶ 3 Ge + 4 ScN   -1535 ± 90 kJ/mol
RuCl3 + GeCl4: no products of lower energy found
LaBr3 + Sc: no products of lower energy found


LuBr3 + PrBr3: no products of lower energy found

12 GeSe + 8 Bi -> 9 Ge + 2 Bi4Se3 + 3 GeSe2
Formation energies (eV): GeSe -0.485; Bi 0.000; Ge 0.000; Bi4Se3 -1.659; GeSe2 -0.971.
ΔE = 9×(0.000) + 2×(-1.659) + 3×(-0.971) − 12×(-0.485) − 8×(0.000) ≈ -0.41 ± 1.2 eV

3 RuF4 + 2 W -> 3 Ru + 2 WF6
Formation energies (eV): RuF4 -8.2302; W 0.0000; Ru 0.0000; WF6 -18.5975.
ΔE = 3×(0.0000) + 2×(-18.5975) − 3×(-8.2302) − 2×(0.0000) ≈ -12.50 ± 0.3 eV

XeF4 + CaF2: no products of lower energy found


SrF2 + Ta: no products of lower energy found
3 ZnBr2 + 2 Ac ⟶ 3 Zn + 2 AcBr3   -880 ± 20 kJ/mol
3 EuBr3 + Ac ⟶ AcBr3 + 3 EuBr2   -817 ± 20 kJ/mol
Ag2O + Ga2O3 ⟶ 2 AgGaO2   -45 ± 13 kJ/mol
3 GeO2 + 4 Eu ⟶ 3 Ge + 2 Eu2O3   -1594 ± 20 kJ/mol
4 CoS + 2 Ti ⟶ 3 Co + CoTi2S4   -549 ± 30 kJ/mol
TlBr3 + PaBr5: no products of lower energy found
15 HgI2 + 6 Nb ⟶ Hg + 7 Hg2I2 + 2 Nb3I8   -600 ± 80 kJ/mol
SmN + CrN: no products of lower energy found
PrF3 + Au: no products of lower energy found